# Reactions of P2O5 with oxides of the lanthanides (computed, ±7 kcal/mol)

{"element": "La", "reaction": "La2O3 + 2 P2O5 -> La2P4O13", "energy per formula unit of product (kcal/mol)": "-164", "change in volume (%)": "12.7"}
{"element": "Gd", "reaction": "Gd2O3 + 2 P2O5 -> Gd2P4O13", "energy per formula unit of product (kcal/mol)": "-146", "change in volume (%)": "12.4"}
{"element": "Dy", "reaction": "Dy2O3 + 2 P2O5 -> Dy2P4O13", "energy per formula unit of product (kcal/mol)": "-147", "change in volume (%)": "11.8"}
{"element": "Ho", "reaction": "Ho2O3 + 2 P2O5 -> Ho2P4O13", "energy per formula unit of product (kcal/mol)": "-146", "change in volume (%)": "11.2"}
{"element": "Er", "reaction": "Er2O3 + 2 P2O5 -> Er2P4O13", "energy per formula unit of product (kcal/mol)": "-138", "change in volume (%)": "12.6"}
{"element": "Tm", "reaction": "Tm2O3 + 2 P2O5 -> Tm2P4O13", "energy per formula unit of product (kcal/mol)": "-143", "change in volume (%)": "10.3"}
{"element": "Lu", "reaction": "Lu2O3 + 2 P2O5 -> Lu2P4O13", "energy per formula unit of product (kcal/mol)": "-128", "change in volume (%)": "15.1"}

# Reactions of P2O5 with oxides of the lanthanides (±4 kcal/mol)

element,reaction,reaction energy per formula unit formed (kcal/mol),change in volume (%)
La,3 La2O3 + P2O5 -> 2 La3PO7,-80,8.1
Nd,3 Nd2O3 + P2O5 -> 2 Nd3PO7,-73,-0.9
Sm,3 Sm2O3 + P2O5 -> 2 Sm3PO7,-69,-0.7
Tb,3 Tb2O3 + P2O5 -> 2 Tb3PO7,-65,-0.9

# Reactions of Bi2O3 with oxides of the pnictogens (±10 kJ/mol)

- P: reaction P2O5 + Bi2O3 → 2 BiPO4, energy per formula unit of product -166 kJ/mol
- As: reaction As2O5 + Bi2O3 → 2 BiAsO4, energy per formula unit of product -99 kJ/mol
- Sb: reaction Sb2O5 + Bi2O3 → 2 BiSbO4, energy per formula unit of product -89 kJ/mol

# Reactions of Bi2O3 with oxides of group 5 (±2 kcal/mol)

element: V, Nb, Ta
reaction: V2O5 + Bi2O3 -> 2 BiVO4, Nb2O5 + Bi2O3 -> 2 BiNbO4, Ta2O5 + Bi2O3 -> 2 BiTaO4
reaction energy per formula unit formed (kcal/mol): -14, -11, -12

# Reactions of B2O3 with oxides of the lanthanides (±0.17 eV)

element	reaction	energy per formula unit of product (eV)
La	La2O3 + 3 B2O3 = 2 LaB3O6	-1.70
Ce	Ce2O3 + 3 B2O3 = 2 CeB3O6	-1.53
Pr	Pr2O3 + 3 B2O3 = 2 PrB3O6	-1.33
Nd	Nd2O3 + 3 B2O3 = 2 NdB3O6	-1.55
Sm	Sm2O3 + 3 B2O3 = 2 SmB3O6	-1.48
Eu	Eu2O3 + 3 B2O3 = 2 EuB3O6	-1.05
Gd	Gd2O3 + 3 B2O3 = 2 GdB3O6	-1.38
Tb	Tb2O3 + 3 B2O3 = 2 TbB3O6	-1.36
Dy	Dy2O3 + 3 B2O3 = 2 DyB3O6	-1.37
Ho	Ho2O3 + 3 B2O3 = 2 HoB3O6	-1.32
Er	Er2O3 + 3 B2O3 = 2 ErB3O6	-1.30
Tm	Tm2O3 + 3 B2O3 = 2 TmB3O6	-1.24
Lu	Lu2O3 + 3 B2O3 = 2 LuB3O6	-1.05

# Reactions of GeO2 with oxides of the lanthanides (±0.13 eV)

{"element": "La", "reaction": "La2O3 + GeO2 = La2GeO5", "reaction energy per formula unit formed (eV)": "-1.22"}
{"element": "Nd", "reaction": "Nd2O3 + GeO2 = Nd2GeO5", "reaction energy per formula unit formed (eV)": "-0.94"}
{"element": "Eu", "reaction": "Eu2O3 + GeO2 = Eu2GeO5", "reaction energy per formula unit formed (eV)": "-0.70"}
{"element": "Gd", "reaction": "Gd2O3 + GeO2 = Gd2GeO5", "reaction energy per formula unit formed (eV)": "-0.74"}
{"element": "Dy", "reaction": "Dy2O3 + GeO2 = Dy2GeO5", "reaction energy per formula unit formed (eV)": "-0.66"}
{"element": "Er", "reaction": "Er2O3 + GeO2 = Er2GeO5", "reaction energy per formula unit formed (eV)": "-0.62"}
{"element": "Tm", "reaction": "Tm2O3 + GeO2 = Tm2GeO5", "reaction energy per formula unit formed (eV)": "-0.58"}
{"element": "Lu", "reaction": "Lu2O3 + GeO2 = Lu2GeO5", "reaction energy per formula unit formed (eV)": "-0.46"}